## Relaxed crystal structures (computed, machine-learned potential, ±0.05 eV per atom)

### CsPdCl3
Space group Pm-3m (No. 221), 5 atoms in the conventional cell
Cell: a = 4.953 Å
Cs ×1 at 0.0000 0.0000 0.0000; neighbours 12 Cl at 3.50 Å
Pd ×1 at 0.5000 0.5000 0.5000; neighbours 6 Cl at 2.48 Å
Cl ×3 at 0.5000 0.5000 0.0000; neighbours 2 Pd at 2.48 Å, 4 Cs at 3.50 Å
Volume 121.5 Å³ per formula unit, formation energy -6.60 eV per formula unit

### Li3Mn5P6O24
Space group P-1 (No. 2), 76 atoms in the conventional cell
Cell: a = 6.091 Å, b = 10.906 Å, c = 15.039 Å, α = 83.52 °, β = 78.73 °, γ = 87.96 °
Li ×2 at 0.5035 0.4078 0.2517; neighbours 4 O at 1.98–2.21 Å
Li ×2 at 0.1520 0.2139 0.8290; neighbours 3 O at 1.97–2.02 Å
Li ×2 at 0.2224 0.0599 0.2233; neighbours 4 O at 2.15–2.45 Å
Mn ×2 at 0.7184 0.0821 0.0806; neighbours 5 O at 1.86–2.01 Å
Mn ×1 at 0.5000 0.0000 0.5000; neighbours 6 O at 1.84–2.24 Å
Mn ×2 at 0.2040 0.7365 0.6248; neighbours 6 O at 1.86–2.37 Å
Mn ×2 at 0.1864 0.2421 0.6286; neighbours 6 O at 1.87–2.46 Å
Mn ×2 at 0.7929 0.6083 0.8942; neighbours 5 O at 1.87–1.96 Å
Mn ×1 at 0.0000 0.5000 0.5000; neighbours 6 O at 1.87–2.19 Å
P ×2 at 0.7290 0.3608 0.0592; neighbours 4 O at 1.49–1.56 Å
P ×2 at 0.2875 0.9820 0.7113; neighbours 4 O at 1.52–1.56 Å
P ×2 at 0.2831 0.7449 0.4339; neighbours 4 O at 1.52–1.57 Å
P ×2 at 0.2718 0.2465 0.4348; neighbours 4 O at 1.51–1.56 Å
P ×2 at 0.0149 0.4842 0.7151; neighbours 4 O at 1.52–1.55 Å
P ×2 at 0.7721 0.8621 0.9714; neighbours 4 O at 1.52–1.55 Å
O ×2 at 0.8982 0.3717 0.1215; neighbours 1 P at 1.54 Å, 1 Mn at 1.87 Å
O ×2 at 0.7550 0.2377 0.0159; neighbours 1 P at 1.55 Å, 1 Mn at 1.86 Å
O ×2 at 0.7701 0.9014 0.0664; neighbours 1 P at 1.54 Å, 1 Mn at 2.01 Å, 1 Li at 2.02 Å
O ×2 at 0.5795 0.0575 0.2138; neighbours 1 P at 1.53 Å, 1 Mn at 2.01 Å, 1 Li at 2.15 Å
O ×2 at 0.5346 0.0015 0.3757; neighbours 1 P at 1.53 Å, 1 Mn at 1.84 Å
O ×2 at 0.5096 0.7368 0.3713; neighbours 1 P at 1.52 Å, 1 Mn at 1.87 Å
O ×2 at 0.4913 0.2736 0.3668; neighbours 1 P at 1.53 Å, 1 Mn at 1.88 Å, 1 Li at 2.13 Å
O ×2 at 0.5032 0.3591 0.1287; neighbours 1 P at 1.56 Å, 1 Mn at 1.92 Å, 1 Li at 1.98 Å
O ×2 at 0.2815 0.8375 0.5066; neighbours 1 P at 1.57 Å, 2 Mn at 1.97–2.24 Å
O ×2 at 0.2679 0.1237 0.4958; neighbours 1 P at 1.53 Å, 2 Mn at 1.92–2.46 Å
O ×2 at 0.1699 0.1089 0.7283; neighbours 1 P at 1.56 Å, 1 Mn at 1.96 Å, 1 Li at 1.98 Å
O ×2 at 0.1114 0.8891 0.7054; neighbours 1 P at 1.52 Å, 1 Mn at 2.16 Å, 1 Li at 2.19 Å
O ×2 at 0.2036 0.5800 0.6992; neighbours 1 P at 1.55 Å, 1 Mn at 1.93 Å, 1 Li at 2.07 Å
O ×2 at 0.1073 0.3564 0.7412; neighbours 1 P at 1.52 Å, 1 Li at 1.97 Å, 1 Mn at 2.18 Å
O ×2 at 0.2237 0.6238 0.4974; neighbours 1 P at 1.55 Å, 2 Mn at 1.94–2.37 Å
O ×2 at 0.2262 0.3402 0.5076; neighbours 1 P at 1.56 Å, 2 Mn at 1.98–2.19 Å
O ×2 at 0.4122 0.0723 0.0732; neighbours 1 P at 1.53 Å, 1 Mn at 1.90 Å, 1 Li at 2.32 Å
O ×2 at 0.9826 0.9112 0.9024; neighbours 1 P at 1.55 Å, 1 Mn at 1.89 Å, 1 Li at 2.45 Å
O ×2 at 0.1149 0.7856 0.3735; neighbours 1 P at 1.52 Å, 1 Mn at 1.88 Å
O ×2 at 0.1023 0.2569 0.3732; neighbours 1 P at 1.51 Å, 1 Mn at 1.86 Å
O ×2 at 0.0764 0.5184 0.3729; neighbours 1 P at 1.53 Å, 1 Mn at 1.87 Å
O ×2 at 0.7522 0.7228 0.9823; neighbours 1 P at 1.52 Å, 1 Mn at 1.90 Å
O ×2 at 0.1839 0.4749 0.2144; neighbours 1 P at 1.54 Å, 1 Mn at 1.94 Å, 1 Li at 2.21 Å
O ×2 at 0.7426 0.4625 0.9838; neighbours 1 P at 1.49 Å, 1 Mn at 1.96 Å
Volume 486.7 Å³ per formula unit, formation energy -90.54 eV per formula unit

### Gd3Mn3Ga2Si
Space group P-6 (No. 174), 9 atoms in the conventional cell
Cell: a = 7.075 Å, c = 4.260 Å
Gd ×3 at 0.3354 0.2464 0.0000; neighbours 3 Ga at 2.98–3.01 Å, 2 Si at 2.99 Å, 6 Mn at 3.21–3.38 Å, 6 Gd at 3.65–4.26 Å
Mn ×3 at 0.3387 0.9086 0.5000; neighbours 3 Ga at 2.72–2.78 Å, 1 Si at 2.73 Å, 2 Mn at 2.93 Å, 6 Gd at 3.21–3.38 Å
Ga ×1 at 0.3333 0.6667 0.0000; neighbours 6 Mn at 2.72 Å, 3 Gd at 2.98 Å
Ga ×1 at 0.0000 0.0000 0.5000; neighbours 3 Mn at 2.78 Å, 6 Gd at 3.01 Å
Si ×1 at 0.6667 0.3333 0.5000; neighbours 3 Mn at 2.73 Å, 6 Gd at 2.99 Å
Volume 184.7 Å³ per formula unit, formation energy -4.45 eV per formula unit

---

## Relaxed crystal structure (±0.03 eV per atom)

Cs3Ga2F9
Space group P6_3cm (No. 185), 84 atoms in the conventional cell
Cell: a = 10.830 Å, c = 14.535 Å
Cs ×6 at 0.6787 0.0000 0.6810; neighbours 12 F at 3.03–3.30 Å
Cs ×6 at 0.6559 0.0000 0.0001; neighbours 12 F at 3.03–3.36 Å
Cs ×6 at 0.6639 0.6639 0.8506; neighbours 12 F at 3.13–3.46 Å
Ga ×2 at 0.0000 0.0000 0.9065; neighbours 6 F at 1.81–2.00 Å
Ga ×4 at 0.3333 0.6667 0.7757; neighbours 6 F at 1.82–2.00 Å
Ga ×4 at 0.6667 0.3333 0.0814; neighbours 6 F at 1.82–2.00 Å
Ga ×2 at 0.0000 0.0000 0.6008; neighbours 6 F at 1.82–2.00 Å
F ×12 at 0.5170 0.3318 0.8332; neighbours 1 Ga at 1.82 Å, 4 Cs at 3.03–3.13 Å
F ×12 at 0.6638 0.4625 0.6788; neighbours 2 Ga at 2.00 Å, 4 Cs at 3.20–3.36 Å
F ×12 at 0.3295 0.8140 0.0243; neighbours 1 Ga at 1.82 Å, 4 Cs at 3.07–3.21 Å
F ×6 at 0.8505 0.0000 0.8501; neighbours 1 Ga at 1.81 Å, 4 Cs at 3.03–3.16 Å
F ×6 at 0.1497 0.0000 0.6571; neighbours 1 Ga at 1.82 Å, 4 Cs at 3.04–3.46 Å
F ×6 at 0.1306 0.0000 0.0035; neighbours 2 Ga at 2.00 Å, 4 Cs at 3.15–3.30 Å
Volume 246.1 Å³ per formula unit, formation energy -43.07 eV per formula unit